Relaxed crystal structures (computed, ±5 kJ/mol per atom)

KBeO3
Space group Cm (No. 8), 10 atoms in the conventional cell
Cell: a = 6.585 Å, b = 6.378 Å, c = 3.041 Å, β = 96.72 °
K ×2 at 0.0413 0.0000 0.9893; neighbours 11 O at 2.71–3.23 Å
Be ×2 at 0.5566 0.0000 0.5700; neighbours 4 O at 1.59–1.65 Å
O ×2 at 0.4669 0.0000 0.0392; neighbours 2 Be at 1.61–1.65 Å, 3 K at 2.79–3.23 Å
O ×4 at 0.7166 0.8295 0.4505; neighbours 1 Be at 1.59 Å, 4 K at 2.71–2.98 Å
Volume 63.4 Å³ per formula unit, formation energy -507 kJ/mol

MoW3Se4S4
Space group P3m1 (No. 156), 12 atoms in the conventional cell
Cell: a = 3.210 Å, c = 34.007 Å
Mo ×1 at 0.6667 0.3333 0.0964; neighbours 6 Se at 2.51 Å
W ×1 at 0.6667 0.3333 0.4688; neighbours 6 Se at 2.51 Å
W ×1 at 0.0000 0.0000 0.2824; neighbours 6 S at 2.42 Å
W ×1 at 0.0000 0.0000 0.6553; neighbours 6 S at 2.42 Å
Se ×1 at 0.0000 0.0000 0.0468; neighbours 3 Mo at 2.51 Å
Se ×1 at 0.0000 0.0000 0.4190; neighbours 3 W at 2.51 Å
Se ×1 at 0.0000 0.0000 0.1460; neighbours 3 Mo at 2.51 Å
Se ×1 at 0.0000 0.0000 0.5187; neighbours 3 W at 2.51 Å
S ×1 at 0.6667 0.3333 0.3280; neighbours 3 W at 2.42 Å
S ×1 at 0.6667 0.3333 0.7008; neighbours 3 W at 2.42 Å
S ×1 at 0.6667 0.3333 0.2368; neighbours 3 W at 2.42 Å
S ×1 at 0.6667 0.3333 0.6097; neighbours 3 W at 2.42 Å
Volume 303.6 Å³ per formula unit, formation energy -887 kJ/mol

YbLuTl2
Space group Fm-3m (No. 225), 16 atoms in the conventional cell
Cell: a = 7.475 Å
Yb ×4 at 0.0000 0.5000 0.0000; neighbours 8 Tl at 3.24 Å, 6 Lu at 3.74 Å
Lu ×4 at 0.0000 0.0000 0.0000; neighbours 8 Tl at 3.24 Å, 6 Yb at 3.74 Å
Tl ×8 at 0.2500 0.2500 0.7500; neighbours 4 Lu at 3.24 Å, 4 Yb at 3.24 Å
Volume 104.4 Å³ per formula unit, formation energy -184 kJ/mol
Same arrangement of atoms: SrAcGa2, TmLuAu2, LiAgZn2, Be2CrPt

AgSi2N3
Space group C2 (No. 5), 36 atoms in the conventional cell
Cell: a = 4.766 Å, b = 2.899 Å, c = 25.260 Å, β = 90.69 °
Si ×4 at 0.1938 0.8697 0.9485; neighbours 5 N at 1.76–1.99 Å
Si ×4 at 0.3597 0.2965 0.6151; neighbours 5 N at 1.76–1.99 Å
Si ×4 at 0.5284 0.7965 0.2818; neighbours 5 N at 1.76–1.99 Å
Ag ×2 at 0.5000 0.8293 0.5000; neighbours 2 N at 2.14 Å
Ag ×4 at 0.1673 0.8333 0.1667; neighbours 2 N at 2.14 Å
N ×2 at 0.5000 0.7156 0.0000; neighbours 4 Si at 1.89–1.99 Å
N ×4 at 0.1656 0.9511 0.6667; neighbours 4 Si at 1.89–1.99 Å
N ×4 at 0.6832 0.3135 0.2513; neighbours 3 Si at 1.76–1.84 Å, 1 Ag at 2.14 Å
N ×4 at 0.8487 0.8524 0.9179; neighbours 3 Si at 1.76–1.84 Å, 1 Ag at 2.14 Å
N ×4 at 0.5146 0.8135 0.5846; neighbours 3 Si at 1.76–1.84 Å, 1 Ag at 2.14 Å
Volume 58.2 Å³ per formula unit, formation energy -318 kJ/mol

Ca4Sn3S10
Space group P2_1/c (No. 14), 34 atoms in the conventional cell
Cell: a = 16.724 Å, b = 6.642 Å, c = 7.057 Å, β = 100.68 °
Ca ×4 at 0.8605 0.4683 0.5322; neighbours 8 S at 2.79–3.49 Å
Ca ×4 at 0.5923 0.0059 0.7291; neighbours 6 S at 2.73–2.98 Å
Sn ×2 at 0.0000 0.0000 0.5000; neighbours 6 S at 2.54–2.57 Å
Sn ×4 at 0.7120 0.4962 0.8681; neighbours 6 S at 2.45–2.62 Å
S ×4 at 0.8561 0.6322 0.8938; neighbours 2 Sn at 2.54 Å, 2 Ca at 2.79–2.82 Å
S ×4 at 0.5697 0.3914 0.8406; neighbours 1 Sn at 2.45 Å, 3 Ca at 2.73–2.78 Å
S ×4 at 0.7537 0.1834 0.7029; neighbours 2 Sn at 2.54–2.62 Å, 3 Ca at 2.84–3.00 Å
S ×4 at 0.6741 0.8071 0.0545; neighbours 2 Sn at 2.55–2.59 Å, 3 Ca at 2.78–3.49 Å
S ×4 at 0.0332 0.6821 0.7019; neighbours 2 Sn at 2.55–2.57 Å, 3 Ca at 2.82–3.24 Å
Volume 385.2 Å³ per formula unit, formation energy -2155 kJ/mol

LaCeHg2
Space group Fm-3m (No. 225), 16 atoms in the conventional cell
Cell: a = 7.668 Å
La ×4 at 0.5000 0.0000 0.5000; neighbours 8 Hg at 3.32 Å, 6 Ce at 3.83 Å
Ce ×4 at 0.5000 0.0000 0.0000; neighbours 8 Hg at 3.32 Å, 6 La at 3.83 Å
Hg ×8 at 0.2500 0.7500 0.7500; neighbours 4 La at 3.32 Å, 4 Ce at 3.32 Å
Volume 112.7 Å³ per formula unit, formation energy -225 kJ/mol
Same arrangement of atoms: MgEuCd2, RbKAu2, SmErTl2, AcInTe2

Relaxed crystal structure (±3 kJ/mol per atom)

HgV2O6
Space group Pbca (No. 61), 36 atoms in the conventional cell
Cell: a = 4.910 Å, b = 14.452 Å, c = 5.876 Å
V ×8 at 0.5382 0.1715 0.4385; neighbours 6 O at 1.61–2.40 Å
Hg ×4 at 0.0000 0.5000 0.0000; neighbours 6 O at 2.03–2.67 Å
O ×8 at 0.4343 0.0984 0.6258; neighbours 1 V at 1.61 Å, 2 Hg at 2.64–2.67 Å
O ×8 at 0.1646 0.6076 0.1746; neighbours 2 V at 1.85–2.06 Å, 1 Hg at 2.03 Å
O ×8 at 0.7846 0.7536 0.6054; neighbours 3 V at 1.77–2.40 Å
Volume 104.2 Å³ per formula unit, formation energy -1701 kJ/mol